MgZn2MoWO6 polymorphs (calculated, ±7 kJ/mol)

1) R3, 120.1 Å³ per formula unit, relative energy 0.0 kJ/mol
   Mg: 6 O at 2.07 Å
   Zn: 3 O at 1.91 Å
   Zn: 6 O at 2.11–2.13 Å
   Mo: 6 O at 2.08–2.23 Å
   W: 6 O at 2.08–2.21 Å
   O: 1 Mg at 2.07 Å, 1 Mo at 2.08 Å, 1 W at 2.08 Å, 1 Zn at 2.11 Å
   O: 2 Zn at 1.91–2.13 Å, 1 Mg at 2.08 Å, 1 W at 2.21 Å, 1 Mo at 2.23 Å
2) R3, 120.1 Å³ per formula unit, relative energy 1.0 kJ/mol
   Mg: 6 O at 2.06–2.08 Å
   Zn: 6 O at 2.12 Å
   Zn: 3 O at 1.91 Å
   Mo: 6 O at 2.08–2.22 Å
   W: 6 O at 2.08–2.21 Å
   O: 2 Zn at 1.91–2.12 Å, 1 Mg at 2.08 Å, 1 W at 2.21 Å, 1 Mo at 2.22 Å
   O: 1 Mg at 2.06 Å, 1 Mo at 2.08 Å, 1 W at 2.08 Å, 1 Zn at 2.12 Å

---

MgZn2Ni4S10 polymorphs (±11 kJ/mol)

a) Pm, 305.5 Å³ per formula unit, energy above the lowest 0.0 kJ/mol; a = 6.367 Å, b = 3.634 Å, c = 13.220 Å, β = 92.9 °
   Mg: 6 S at 2.52–2.74 Å
   Zn: 5 S at 2.42–2.49 Å
   Ni: 5 S at 2.14–2.40 Å
   S: 1 to 3 Ni at 2.14–2.40 Å, 0 to 2 Zn at 2.42–2.49 Å, 0 to 2 Mg at 2.52–2.74 Å, 0 to 1 S at 2.10–2.13 Å
b) P1, 312.6 Å³ per formula unit, energy above the lowest 11.7 kJ/mol; a = 3.655 Å, b = 6.314 Å, c = 13.610 Å, α = 85.2 °, β = 88.0 °, γ = 87.6 °
   Mg: 5 S at 2.42–2.61 Å
   Zn: 4 to 5 S at 2.30–2.49 Å
   Ni: 5 S at 2.15–2.47 Å
   S: 1 to 3 Ni at 2.15–2.47 Å, 0 to 2 Zn at 2.30–2.49 Å, 0 to 2 Mg at 2.42–2.61 Å, 0 to 1 S at 2.09 Å